Crystal structures of KAg2MgSbS4 (computed, ±6 kJ/mol)

A) Cm, 235.1 Å³ per formula unit, relative energy 46.3 kJ/mol; a = 8.303 Å, b = 9.249 Å, c = 6.358 Å, β = 105.6 °
   K: 6 S at 2.99–3.41 Å
   Mg: 4 S at 2.33–2.50 Å
   Ag: 3 S at 2.43–2.63 Å
   Sb: 3 S at 2.45 Å
   S: 1 Mg at 2.33–2.50 Å, 1 to 2 Ag at 2.43–2.63 Å, 0 to 2 K at 2.99–3.41 Å, 0 to 1 Sb at 2.45 Å

B) P1, 208.5 Å³ per formula unit, relative energy 0.0 kJ/mol; a = 4.111 Å, b = 6.850 Å, c = 7.784 Å, α = 85.8 °, β = 76.2 °, γ = 78.5 °
   K: 7 S at 3.04–3.55 Å
   Mg: 4 S at 2.44–2.52 Å
   Ag: 3 to 4 S at 2.50–2.83 Å
   Sb: 3 S at 2.45–2.51 Å
   S: 0 to 1 Sb at 2.45–2.51 Å, 1 to 3 Ag at 2.50–2.83 Å, 1 to 2 K at 3.04–3.55 Å, 0 to 2 Mg at 2.44–2.52 Å

C) C2, 217.0 Å³ per formula unit, relative energy 74.4 kJ/mol; a = 8.798 Å, b = 8.331 Å, c = 6.719 Å, β = 118.2 °
   K: 6 S at 2.99–3.57 Å
   Mg: 4 S at 2.48–2.54 Å
   Ag: 3 S at 2.46–2.65 Å
   Sb: 4 S at 2.48–2.68 Å
   S: 1 to 2 Ag at 2.46–2.65 Å, 1 Sb at 2.48–2.68 Å, 1 Mg at 2.48–2.54 Å, 1 to 2 K at 2.99–3.57 Å

* * *

Crystal structures of AgSbO3 (±7 meV/atom)

1) Fd-3m, 66.7 Å³ per formula unit, energy above the lowest 0 meV/atom; a = 10.217 Å
   Ag: 6 O at 2.55 Å
   Sb: 6 O at 1.96 Å
   O: 2 Sb at 1.96 Å, 2 Ag at 2.55 Å
2) C2, 67.9 Å³ per formula unit, energy above the lowest 44 meV/atom; a = 12.923 Å, b = 9.350 Å, c = 9.334 Å, β = 133.8 °
   Ag: 4 to 5 O at 2.38–2.75 Å
   Sb: 6 O at 1.95–2.00 Å
   O: 2 Sb at 1.95–2.00 Å, 0 to 2 Ag at 2.38–2.75 Å
3) R-3, 67.6 Å³ per formula unit, energy above the lowest 17 meV/atom; a = 5.314 Å, c = 16.595 Å
   Ag: 6 O at 2.37–2.68 Å
   Sb: 6 O at 1.98–2.00 Å
   O: 2 Sb at 1.98–2.00 Å, 2 Ag at 2.37–2.68 Å
4) P1, 67.9 Å³ per formula unit, energy above the lowest 45 meV/atom; a = 8.135 Å, b = 8.222 Å, c = 12.999 Å, α = 91.0 °, β = 91.0 °, γ = 110.3 °
   Ag: 4 to 6 O at 2.35–2.76 Å
   Sb: 6 O at 1.93–2.01 Å
   O: 2 Sb at 1.93–2.01 Å, 0 to 2 Ag at 2.35–2.76 Å

* * *

Crystal structures of AgSbS2 (±0.6 kcal/mol)

a) C2/c, 91.9 Å³ per formula unit, relative energy 0.0 kcal/mol; a = 12.800 Å, b = 4.411 Å, c = 13.180 Å, β = 98.8 °
   Ag (0.000, 0.521, 0.250): 4 S at 2.54–2.63 Å
   Ag (0.000, 0.000, 0.000): 4 S at 2.39–3.03 Å
   Sb (0.745, 0.463, 0.874): 3 S at 2.45–2.52 Å
   S (0.857, 0.851, 0.801): 2 Sb at 2.51 Å, 2 Ag at 2.63–3.03 Å
   S (0.888, 0.681, 0.083): 2 Ag at 2.39–2.54 Å, 1 Sb at 2.45 Å

b) P2_1/m, 85.3 Å³ per formula unit, relative energy 2.9 kcal/mol; a = 5.794 Å, b = 3.835 Å, c = 7.678 Å, β = 91.0 °
   Ag (0.229, 0.250, 0.628): 6 S at 2.65–3.15 Å
   Sb (0.755, 0.750, 0.870): 5 S at 2.44–2.91 Å
   S (0.335, 0.750, 0.854): 3 Sb at 2.44–2.91 Å, 2 Ag at 2.65 Å
   S (0.773, 0.250, 0.640): 2 Sb at 2.61 Å, 4 Ag at 2.65–3.15 Å

c) P-1, 87.2 Å³ per formula unit, relative energy 5.7 kcal/mol; a = 4.026 Å, b = 7.991 Å, c = 11.033 Å, α = 92.9 °, β = 98.3 °, γ = 95.9 °
   Ag (0.218, 0.607, 0.397): 5 S at 2.64–2.83 Å
   Ag (0.316, 0.412, 0.092): 5 S at 2.64–3.09 Å
   Sb (0.829, 0.849, 0.627): 3 S at 2.48–2.61 Å
   Sb (0.637, 0.136, 0.875): 3 S at 2.46–2.58 Å
   S (0.527, 0.899, 0.349): 2 Sb at 2.46–2.61 Å, 1 Ag at 2.64 Å
   S (0.915, 0.635, 0.152): 1 Sb at 2.50 Å, 4 Ag at 2.64–2.83 Å
   S (0.634, 0.375, 0.360): 1 Sb at 2.48 Å, 4 Ag at 2.65–3.09 Å
   S (0.028, 0.120, 0.146): 2 Sb at 2.48–2.58 Å, 1 Ag at 2.64 Å

* * *

Relaxed crystal structures (±0.05 eV/atom)

Tb2AgSb3
Space group P1 (No. 1), 6 atoms in the conventional cell
Cell: a = 3.336 Å, b = 3.990 Å, c = 12.218 Å, α = 81.15 °, β = 83.70 °, γ = 82.35 °
Tb ×1 at 0.2458 0.2743 0.1623
Tb ×1 at 0.5103 0.4832 0.8237
Ag ×1 at 0.6016 0.6013 0.5414
Sb ×1 at 0.0701 0.0543 0.6621
Sb ×1 at 0.6905 0.7062 0.3183
Sb ×1 at 0.8817 0.8807 0.9922
Volume 158.6 Å³ per formula unit, formation energy −0.619 eV/atom

---

AgSbTe2
Space group P-3m1 (No. 164), 4 atoms in the conventional cell
Cell: a = 4.255 Å, c = 7.056 Å
Ag ×1 at 0.0000 0.0000 0.0000
Sb ×1 at 0.0000 0.0000 0.5000
Te ×2 at 0.3333 0.6667 0.2390
Volume 110.6 Å³ per formula unit, formation energy −0.073 eV/atom

---

AgSbTe2
Space group P4/mmm (No. 123), 28 atoms in the conventional cell
Cell: a = 4.292 Å, c = 41.725 Å
Ag ×2 at 0.5000 0.5000 0.2964
Ag ×2 at 0.0000 0.0000 0.3654
Ag ×2 at 0.5000 0.5000 0.4318
Ag ×1 at 0.0000 0.0000 0.5000
Sb ×2 at 0.0000 0.0000 0.7740
Sb ×2 at 0.5000 0.5000 0.8489
Sb ×2 at 0.0000 0.0000 0.9248
Sb ×1 at 0.5000 0.5000 0.0000
Te ×2 at 0.0000 0.0000 0.2924
Te ×2 at 0.5000 0.5000 0.3645
Te ×2 at 0.0000 0.0000 0.4349
Te ×1 at 0.5000 0.5000 0.5000
Te ×2 at 0.5000 0.5000 0.7773
Te ×2 at 0.0000 0.0000 0.8527
Te ×2 at 0.5000 0.5000 0.9261
Te ×1 at 0.0000 0.0000 0.0000
Volume 109.8 Å³ per formula unit, formation energy 0.029 eV/atom

---

Ag3SbTe4
Space group Pm-3m (No. 221), 8 atoms in the conventional cell
Cell: a = 5.888 Å
Ag ×3 at 0.5000 0.0000 0.0000
Sb ×1 at 0.0000 0.0000 0.0000
Te ×3 at 0.0000 0.5000 0.5000
Te ×1 at 0.5000 0.5000 0.5000
Volume 204.2 Å³ per formula unit, formation energy 0.099 eV/atom

---

AgSbTe2
Space group P4/mmm (No. 123), 8 atoms in the conventional cell
Cell: a = 6.017 Å, c = 5.979 Å
Ag ×2 at 0.0000 0.5000 0.5000
Sb ×1 at 0.5000 0.5000 0.5000
Sb ×1 at 0.5000 0.5000 0.0000
Te ×2 at 0.0000 0.5000 0.0000
Te ×1 at 0.0000 0.0000 0.5000
Te ×1 at 0.0000 0.0000 0.0000
Volume 108.2 Å³ per formula unit, formation energy 0.078 eV/atom

---

AgSbTe2
Space group P4_2/mmc (No. 131), 16 atoms in the conventional cell
Cell: a = 6.002 Å, c = 11.997 Å
Ag ×2 at 0.5000 0.5000 0.7500
Ag ×2 at 0.5000 0.0000 0.5000
Sb ×2 at 0.5000 0.5000 0.0000
Sb ×2 at 0.5000 0.0000 0.0000
Te ×2 at 0.0000 0.0000 0.7500
Te ×4 at 0.5000 0.0000 0.7461
Te ×2 at 0.0000 0.0000 0.0000
Volume 108.0 Å³ per formula unit, formation energy 0.069 eV/atom

---

Tm2AgSb3
Space group R3m (No. 160), 18 atoms in the conventional cell
Cell: a = 4.412 Å, c = 28.653 Å
Tm ×3 at 0.3333 0.6667 0.3671
Tm ×3 at 0.6667 0.3333 0.5824
Ag ×3 at 0.6667 0.3333 0.4693
Sb ×3 at 0.0000 0.0000 0.5244
Sb ×3 at 0.0000 0.0000 0.4232
Sb ×3 at 0.6667 0.3333 0.3075
Volume 161.0 Å³ per formula unit, formation energy −0.726 eV/atom

---

Y2AgSb3
Space group P1 (No. 1), 6 atoms in the conventional cell
Cell: a = 3.450 Å, b = 3.912 Å, c = 12.218 Å, α = 82.28 °, β = 84.24 °, γ = 79.37 °
Y ×1 at 0.7604 0.7343 0.8399
Y ×1 at 0.4734 0.5002 0.1762
Ag ×1 at 0.4063 0.4056 0.4590
Sb ×1 at 0.9158 0.9340 0.3363
Sb ×1 at 0.3249 0.3070 0.6812
Sb ×1 at 0.1192 0.1189 0.0074
Volume 160.1 Å³ per formula unit, formation energy −0.599 eV/atom

* * *

Crystal structures of AgSbO12 (±9 kJ/mol)

1) P1, 228.4 Å³ per formula unit, energy above the lowest 104.0 kJ/mol
   Ag: 2 to 4 O at 2.11–2.46 Å
   Sb: 4 O at 1.97–2.35 Å
   O: 0 to 2 O at 1.21–1.52 Å, 0 to 2 Sb at 1.97–2.35 Å, 0 to 2 Ag at 2.11–2.46 Å
2) P1, 266.5 Å³ per formula unit, energy above the lowest 0.0 kJ/mol
   Ag: 4 O at 2.13 Å
   Sb: 4 O at 1.89 Å
   O: 0 to 1 O at 1.21 Å, 0 to 1 Sb at 1.89 Å, 0 to 1 Ag at 2.13 Å

* * *

Crystal structures of AgSbSe2 (±3 kJ/mol)

A) Fdd2, 94.9 Å³ per formula unit, relative energy 0.0 kJ/mol
   Ag: 6 Se at 2.73–3.07 Å
   Sb: 4 Se at 2.61–2.88 Å
   Se: 2 Sb at 2.61–2.88 Å, 3 Ag at 2.73–3.07 Å

B) R-3m, 92.2 Å³ per formula unit, relative energy 4.0 kJ/mol
   Ag: 6 Se at 2.82 Å
   Sb: 6 Se at 2.87 Å
   Se: 3 Ag at 2.82 Å, 3 Sb at 2.87 Å

C) Pm, 97.3 Å³ per formula unit, relative energy 8.3 kJ/mol
   Ag: 6 Se at 2.70–3.32 Å
   Sb: 5 Se at 2.51–3.06 Å
   Se: 2 Ag at 2.70–3.32 Å, 4 Sb at 2.71–3.06 Å
   Se: 1 Sb at 2.51 Å, 4 Ag at 2.81–2.94 Å

* * *

Crystal structures of AgC2SbN2Cl2F6 (±2 kcal/mol)

a) P2_1/c, 249.7 Å³ per formula unit, energy above the lowest 0.0 kcal/mol
   Ag: 2 N at 2.12 Å
   Sb: 6 F at 1.88 Å
   C: 1 N at 1.15 Å, 1 Cl at 1.61 Å
   N: 1 C at 1.15 Å, 1 Ag at 2.12 Å
   Cl: 1 C at 1.61 Å
   F: 1 Sb at 1.88 Å
   F: 1 Sb at 1.88 Å
   F: 1 Sb at 1.88 Å

b) P2/c, 260.0 Å³ per formula unit, energy above the lowest 7.5 kcal/mol
   Ag: 2 N at 2.14 Å
   Sb: 6 F at 1.88 Å
   C: 1 N at 1.16 Å, 1 Cl at 1.61 Å
   N: 1 C at 1.16 Å, 1 Ag at 2.14 Å
   Cl: 1 C at 1.61 Å
   F: 1 Sb at 1.88 Å
   F: 1 Sb at 1.88 Å
   F: 1 Sb at 1.88 Å

* * *

Crystal structures of MgAgSb (±7 meV/atom)

1) F-43m, 67.2 Å³ per formula unit, relative energy 9 meV/atom; a = 6.453 Å
   Mg (0.000, 0.000, 0.000): 4 Ag at 2.79 Å, 6 Sb at 3.23 Å
   Ag (0.250, 0.250, 0.750): 4 Sb at 2.79 Å, 4 Mg at 2.79 Å
   Sb (0.500, 0.000, 0.000): 4 Ag at 2.79 Å, 6 Mg at 3.23 Å

2) P4/nmm, 64.8 Å³ per formula unit, relative energy 8 meV/atom; a = 4.331 Å, c = 6.906 Å; origin choice 2
   Mg (0.250, 0.250, 0.693): 5 Sb at 2.87–3.07 Å, 4 Ag at 3.03 Å
   Ag (0.250, 0.750, 0.000): 4 Sb at 2.89 Å, 4 Mg at 3.03 Å, 4 Ag at 3.06 Å
   Sb (0.250, 0.250, 0.278): 5 Mg at 2.87–3.07 Å, 4 Ag at 2.89 Å

3) I-4c2, 65.6 Å³ per formula unit, relative energy 0 meV/atom; a = 9.132 Å, c = 12.586 Å
   Mg (0.282, 0.975, 0.388): 4 Ag at 2.89–3.11 Å, 5 Sb at 2.93–3.41 Å
   Ag (0.500, 0.500, 0.750): 6 Ag at 2.87–3.59 Å, 4 Sb at 2.94 Å, 4 Mg at 3.11 Å
   Ag (0.000, 0.000, 0.500): 4 Sb at 2.84 Å, 4 Mg at 2.94 Å, 2 Ag at 3.15 Å
   Ag (0.222, 0.222, 0.250): 4 Sb at 2.83–2.85 Å, 2 Ag at 2.87–3.59 Å, 4 Mg at 2.89 Å
   Sb (0.975, 0.735, 0.882): 4 Ag at 2.83–2.94 Å, 5 Mg at 2.93–3.41 Å